Crystal structures (calculated, machine-learned potential, ±1.2 kcal/mol per atom)

H3ClO5
Space group P1 (No. 1), 36 atoms in the conventional cell
Cell: a = 6.350 Å, b = 6.968 Å, c = 7.982 Å, α = 90.65 °, β = 91.47 °, γ = 92.76 °
H ×1 at 0.7123 0.6829 0.1960; neighbours 1 O at 1.00 Å
H ×1 at 0.7602 0.8128 0.6837; neighbours 1 O at 1.00 Å
H ×1 at 0.2622 0.3195 0.8085; neighbours 1 O at 1.00 Å
H ×1 at 0.2240 0.1779 0.3085; neighbours 1 O at 1.00 Å
H ×1 at 0.4009 0.1718 0.9176; neighbours 1 O at 1.00 Å
H ×1 at 0.2906 0.1004 0.7392; neighbours 1 O at 0.98 Å
H ×1 at 0.2285 0.3976 0.2350; neighbours 1 O at 0.98 Å
H ×1 at 0.3815 0.3414 0.3917; neighbours 1 O at 0.99 Å
H ×1 at 0.6932 0.9059 0.2601; neighbours 1 O at 0.98 Å
H ×1 at 0.5876 0.8334 0.0794; neighbours 1 O at 0.99 Å
H ×1 at 0.8077 0.5989 0.7554; neighbours 1 O at 0.98 Å
H ×1 at 0.8955 0.6650 0.5733; neighbours 1 O at 1.00 Å
Cl ×1 at 0.7356 0.3341 0.0739; neighbours 4 O at 1.42–1.46 Å
Cl ×1 at 0.7426 0.1705 0.5725; neighbours 4 O at 1.42–1.45 Å
Cl ×1 at 0.2483 0.6722 0.9338; neighbours 4 O at 1.42–1.45 Å
Cl ×1 at 0.2282 0.8242 0.4316; neighbours 4 O at 1.42–1.45 Å
O ×1 at 0.7179 0.4527 0.2231; neighbours 1 Cl at 1.45 Å
O ×1 at 0.7130 0.0366 0.7092; neighbours 1 Cl at 1.45 Å
O ×1 at 0.2362 0.5491 0.7860; neighbours 1 Cl at 1.45 Å
O ×1 at 0.2436 0.9498 0.2882; neighbours 1 Cl at 1.45 Å
O ×1 at 0.7018 0.4480 0.9277; neighbours 1 Cl at 1.44 Å
O ×1 at 0.7786 0.0644 0.4210; neighbours 1 Cl at 1.44 Å
O ×1 at 0.2942 0.5588 0.0788; neighbours 1 Cl at 1.44 Å
O ×1 at 0.2004 0.9369 0.5806; neighbours 1 Cl at 1.44 Å
O ×1 at 0.9349 0.2508 0.0736; neighbours 1 Cl at 1.42 Å
O ×1 at 0.5522 0.2742 0.5549; neighbours 1 Cl at 1.44 Å
O ×1 at 0.4222 0.8129 0.9162; neighbours 1 Cl at 1.45 Å
O ×1 at 0.0442 0.6949 0.4070; neighbours 1 Cl at 1.45 Å
O ×1 at 0.0564 0.7658 0.9496; neighbours 1 Cl at 1.42 Å
O ×1 at 0.4130 0.7171 0.4440; neighbours 1 Cl at 1.42 Å
O ×1 at 0.5684 0.1836 0.0775; neighbours 1 Cl at 1.46 Å
O ×1 at 0.9175 0.3001 0.6099; neighbours 1 Cl at 1.42 Å
O ×1 at 0.2780 0.1824 0.8388; neighbours 3 H at 0.98–1.00 Å
O ×1 at 0.2424 0.3185 0.3355; neighbours 3 H at 0.98–1.00 Å
O ×1 at 0.7048 0.8201 0.1629; neighbours 3 H at 0.98–1.00 Å
O ×1 at 0.7811 0.6748 0.6555; neighbours 3 H at 0.98–1.00 Å
Volume 88.2 Å³ per formula unit, formation energy -106 kcal/mol

H5ClO4
Space group Pna2_1 (No. 33), 40 atoms in the conventional cell
Cell: a = 10.842 Å, b = 4.628 Å, c = 8.959 Å
H ×4 at 0.7577 0.1873 0.4219; neighbours 1 H at 0.74 Å
H ×4 at 0.4503 0.5026 0.3391; neighbours 1 O at 0.97 Å
H ×4 at 0.7849 0.3258 0.3960; neighbours 1 H at 0.74 Å
H ×4 at 0.7923 0.2044 0.0599; neighbours 1 H at 0.74 Å
H ×4 at 0.7564 0.3009 0.1099; neighbours 1 H at 0.74 Å
Cl ×4 at 0.0302 0.6580 0.2177; neighbours 4 O at 1.40–1.60 Å
O ×4 at 0.9427 0.7882 0.3450; neighbours 1 H at 0.97 Å, 1 Cl at 1.60 Å
O ×4 at 0.6498 0.7424 0.2478; neighbours 1 Cl at 1.40 Å
O ×4 at 0.9819 0.7550 0.0806; neighbours 1 Cl at 1.41 Å
O ×4 at 0.0146 0.3596 0.2417; neighbours 1 Cl at 1.41 Å
Volume 112.4 Å³ per formula unit, formation energy -20 kcal/mol

H5ClO2
Space group P2_1/c (No. 14), 32 atoms in the conventional cell
Cell: a = 3.922 Å, b = 12.082 Å, c = 6.765 Å, β = 101.64 °
H ×4 at 0.2247 0.6012 0.9032; neighbours 1 O at 0.97 Å
H ×4 at 0.2175 0.4825 0.8086; neighbours 1 O at 0.97 Å
H ×4 at 0.7204 0.6923 0.5692; neighbours 1 O at 1.00 Å
H ×4 at 0.4461 0.8992 0.1397; neighbours 1 O at 1.05 Å
H ×4 at 0.3869 0.8494 0.9039; neighbours 1 O at 1.00 Å
Cl ×4 at 0.0293 0.8239 0.6547
O ×4 at 0.2916 0.5584 0.7955; neighbours 2 H at 0.97 Å
O ×4 at 0.5663 0.6279 0.5235; neighbours 3 H at 1.00–1.05 Å
Volume 78.5 Å³ per formula unit, formation energy -190 kcal/mol